# Crystal structures (computed, ±1.2 kcal/mol per atom)

### CaCoSb2O7
Space group P2_1/c (No. 14), 88 atoms in the conventional cell
Cell: a = 7.322 Å, b = 14.800 Å, c = 11.335 Å, β = 104.99 °
Ca ×4 at 0.4521 0.5075 0.7601; neighbours 7 O at 2.36–2.64 Å
Ca ×4 at 0.1782 0.8759 0.5341; neighbours 7 O at 2.31–2.90 Å
Co ×4 at 0.8426 0.6416 0.4191; neighbours 5 O at 1.95–2.42 Å
Co ×4 at 0.5130 0.7528 0.2438; neighbours 6 O at 2.01–2.21 Å
Sb ×4 at 0.6613 0.8826 0.5261; neighbours 4 O at 1.84–1.89 Å
Sb ×4 at 0.0742 0.0333 0.7975; neighbours 5 O at 1.87–2.00 Å
Sb ×4 at 0.0091 0.7390 0.7296; neighbours 6 O at 1.85–2.21 Å
Sb ×4 at 0.6355 0.1293 0.0367; neighbours 4 O at 1.85–1.90 Å
O ×4 at 0.7023 0.0044 0.5558; neighbours 1 Sb at 1.84 Å, 2 Ca at 2.32–2.62 Å
O ×4 at 0.4975 0.8537 0.6217; neighbours 1 Sb at 1.86 Å, 1 Co at 2.08 Å, 2 Ca at 2.31–2.62 Å
O ×4 at 0.5352 0.8548 0.3665; neighbours 1 Sb at 1.85 Å, 1 Co at 2.03 Å, 1 Ca at 2.37 Å
O ×4 at 0.8541 0.2974 0.5898; neighbours 2 Sb at 1.90–2.21 Å, 1 Co at 2.42 Å, 1 Ca at 2.90 Å
O ×4 at 0.5240 0.3672 0.3706; neighbours 1 Sb at 1.85 Å, 1 Co at 2.11 Å, 1 Ca at 2.41 Å
O ×4 at 0.4558 0.3615 0.6275; neighbours 1 Sb at 1.87 Å, 2 Co at 2.11–2.21 Å, 1 Ca at 2.64 Å
O ×4 at 0.1325 0.4683 0.6764; neighbours 1 Sb at 1.88 Å, 1 Co at 1.99 Å, 1 Ca at 2.36 Å
O ×4 at 0.7881 0.4838 0.8046; neighbours 1 Sb at 1.87 Å, 2 Ca at 2.39 Å
O ×4 at 0.7343 0.4895 0.5539; neighbours 2 Sb at 1.89–2.00 Å
O ×4 at 0.0573 0.8750 0.3212; neighbours 2 Sb at 1.97 Å, 1 Ca at 2.35 Å
O ×4 at 0.7984 0.7314 0.2892; neighbours 1 Sb at 1.89 Å, 2 Co at 1.95–2.04 Å
O ×4 at 0.8978 0.6764 0.0786; neighbours 2 Sb at 1.89–2.11 Å, 1 Ca at 2.37 Å
O ×4 at 0.2316 0.7341 0.1879; neighbours 1 Sb at 1.85 Å, 1 Co at 2.01 Å, 1 Ca at 2.34 Å
O ×4 at 0.9011 0.8563 0.1015; neighbours 2 Sb at 1.98–2.03 Å, 1 Co at 2.00 Å
Volume 148.3 Å³ per formula unit, formation energy -460 kcal/mol

### Mn3AlN3
Space group Cmcm (No. 63), 28 atoms in the conventional cell
Cell: a = 6.937 Å, b = 11.972 Å, c = 4.064 Å
Mn ×4 at 0.5000 0.8365 0.7500; neighbours 4 N at 2.04–2.06 Å
Mn ×8 at 0.7487 0.5837 0.7500; neighbours 4 N at 2.04–2.10 Å
Al ×4 at 0.5000 0.6687 0.2500; neighbours 3 N at 1.84 Å
N ×4 at 0.5000 0.8227 0.2500; neighbours 1 Al at 1.84 Å, 4 Mn at 2.04–2.07 Å
N ×8 at 0.7299 0.5911 0.2500; neighbours 1 Al at 1.85 Å, 4 Mn at 2.04–2.10 Å
Volume 84.4 Å³ per formula unit, formation energy -73 kcal/mol

### HoPdCu4
Space group F-43m (No. 216), 24 atoms in the conventional cell
Cell: a = 7.002 Å
Ho ×4 at 0.2500 0.7500 0.7500; neighbours 12 Cu at 2.90 Å, 4 Pd at 3.03 Å
Cu ×16 at 0.1259 0.6259 0.1259; neighbours 6 Cu at 2.46–2.49 Å, 3 Pd at 2.90 Å, 3 Ho at 2.90 Å
Pd ×4 at 0.0000 0.5000 0.5000; neighbours 12 Cu at 2.90 Å, 4 Ho at 3.03 Å
Volume 85.8 Å³ per formula unit, formation energy -51 kcal/mol

### MgCuMn3O8
Space group C2/m (No. 12), 26 atoms in the conventional cell
Cell: a = 10.218 Å, b = 5.693 Å, c = 5.645 Å, β = 123.00 °
Mg ×2 at 0.0000 0.0000 0.5000; neighbours 6 O at 2.05–2.10 Å
Mn ×2 at 0.5000 0.0000 0.0000; neighbours 6 O at 1.94–2.25 Å
Mn ×4 at 0.2500 0.2500 0.5000; neighbours 6 O at 1.89–1.91 Å
Cu ×2 at 0.0000 0.5000 0.5000; neighbours 6 O at 1.96–2.02 Å
O ×4 at 0.2388 0.0000 0.7096; neighbours 3 Mn at 1.89–2.25 Å, 1 Mg at 2.05 Å
O ×8 at 0.4728 0.2332 0.7263; neighbours 2 Mn at 1.91–1.94 Å, 1 Cu at 1.96 Å, 1 Mg at 2.10 Å
O ×4 at 0.2652 0.0000 0.2930; neighbours 2 Mn at 1.90 Å, 1 Cu at 2.02 Å
Volume 137.7 Å³ per formula unit, formation energy -529 kcal/mol

# Crystal structures (±0.03 eV/atom)

### NdI3O9
Space group P1 (No. 1), 26 atoms in the conventional cell
Cell: a = 7.112 Å, b = 7.144 Å, c = 8.263 Å, α = 90.35 °, β = 103.55 °, γ = 99.20 °
Nd ×1 at 0.4609 0.3522 0.0395; neighbours 8 O at 2.30–2.75 Å
Nd ×1 at 0.0227 0.6318 0.4435; neighbours 9 O at 2.37–2.85 Å
I ×1 at 0.9603 0.1818 0.5958; neighbours 3 O at 1.80–1.82 Å
I ×1 at 0.9054 0.0354 0.1520; neighbours 3 O at 1.79–1.84 Å
I ×1 at 0.3788 0.9403 0.7056; neighbours 3 O at 1.80–1.83 Å
I ×1 at 0.4085 0.8479 0.2023; neighbours 3 O at 1.80–1.82 Å
I ×1 at 0.5192 0.4400 0.5336; neighbours 3 O at 1.79–1.82 Å
I ×1 at 0.9282 0.5338 0.9760; neighbours 3 O at 1.82–1.84 Å
O ×1 at 0.6877 0.4172 0.8526; neighbours 1 I at 1.84 Å, 1 Nd at 2.48 Å
O ×1 at 0.8219 0.5164 0.1588; neighbours 1 I at 1.84 Å, 2 Nd at 2.51–2.60 Å
O ×1 at 0.0685 0.3411 0.0217; neighbours 1 I at 1.82 Å, 1 Nd at 2.75 Å
O ×1 at 0.1756 0.7095 0.2191; neighbours 1 I at 1.82 Å, 1 Nd at 2.39 Å
O ×1 at 0.0288 0.4147 0.6986; neighbours 1 I at 1.80 Å, 1 Nd at 2.62 Å
O ×1 at 0.7342 0.6132 0.5439; neighbours 1 I at 1.79 Å, 1 Nd at 2.37 Å
O ×1 at 0.3644 0.6089 0.5658; neighbours 1 I at 1.82 Å, 1 Nd at 2.44 Å
O ×1 at 0.4463 0.4169 0.3089; neighbours 1 I at 1.81 Å, 1 Nd at 2.30 Å
O ×1 at 0.4332 0.7004 0.0320; neighbours 1 I at 1.81 Å, 1 Nd at 2.53 Å
O ×1 at 0.0089 0.2824 0.4047; neighbours 1 I at 1.82 Å, 1 Nd at 2.50 Å
O ×1 at 0.2951 0.0373 0.0988; neighbours 1 I at 1.80 Å, 1 Nd at 2.48 Å
O ×1 at 0.8381 0.8761 0.9720; neighbours 1 I at 1.79 Å
O ×1 at 0.2978 0.9755 0.4859; neighbours 1 I at 1.80 Å, 1 Nd at 2.85 Å
O ×1 at 0.6969 0.1510 0.5496; neighbours 1 I at 1.80 Å
O ×1 at 0.3447 0.1722 0.7767; neighbours 1 I at 1.83 Å, 1 Nd at 2.42 Å
O ×1 at 0.6659 0.1119 0.1201; neighbours 1 I at 1.83 Å, 1 Nd at 2.42 Å
O ×1 at 0.1461 0.8077 0.7197; neighbours 1 I at 1.80 Å, 1 Nd at 2.50 Å
O ×1 at 0.8619 0.8844 0.3228; neighbours 1 I at 1.84 Å, 1 Nd at 2.39 Å
Volume 201.2 Å³ per formula unit, formation energy −1.054 eV/atom

### CrO2
Space group P1 (No. 1), 48 atoms in the conventional cell
Cell: a = 5.626 Å, b = 5.632 Å, c = 18.790 Å, α = 91.09 °, β = 98.21 °, γ = 117.14 °
Cr ×1 at 0.7853 0.3785 0.1268; neighbours 6 O at 1.78–2.08 Å
Cr ×1 at 0.5159 0.2474 0.2624; neighbours 6 O at 1.74–2.11 Å
Cr ×1 at 0.2510 0.8452 0.1266; neighbours 6 O at 1.80–2.07 Å
Cr ×1 at 0.6744 0.3580 0.5333; neighbours 4 O at 1.66–1.78 Å
Cr ×1 at 0.2389 0.1392 0.3754; neighbours 6 O at 1.85–2.05 Å
Cr ×1 at 0.8278 0.8921 0.2197; neighbours 4 O at 1.76–1.84 Å
Cr ×1 at 0.1933 0.0808 0.7761; neighbours 4 O at 1.65–1.79 Å
Cr ×1 at 0.7363 0.6365 0.3754; neighbours 6 O at 1.85–2.05 Å
Cr ×1 at 0.7373 0.8868 0.6251; neighbours 6 O at 1.96–2.00 Å
Cr ×1 at 0.2949 0.6739 0.4693; neighbours 4 O at 1.62–1.77 Å
Cr ×1 at 0.2366 0.3864 0.6251; neighbours 6 O at 1.96–2.00 Å
Cr ×1 at 0.7491 0.0921 0.8736; neighbours 6 O at 1.72–2.05 Å
Cr ×1 at 0.2705 0.6111 0.8698; neighbours 6 O at 1.88–2.04 Å
Cr ×1 at 0.8021 0.4145 0.7203; neighbours 4 O at 1.67–1.80 Å
Cr ×1 at 0.0199 0.4902 0.0061; neighbours 6 O at 1.78–2.09 Å
Cr ×1 at 0.3333 0.1364 0.9726; neighbours 4 O at 1.72–1.87 Å
O ×1 at 0.3438 0.6750 0.0609; neighbours 2 Cr at 1.78–1.82 Å
O ×1 at 0.1149 0.5651 0.1795; neighbours 2 Cr at 1.78–1.80 Å
O ×1 at 0.8846 0.2187 0.0601; neighbours 2 Cr at 1.78–1.82 Å
O ×1 at 0.9021 0.6683 0.0675; neighbours 3 Cr at 1.89–1.91 Å
O ×1 at 0.6273 0.0628 0.1880; neighbours 4 Cr at 1.84–2.05 Å
O ×1 at 0.8323 0.4409 0.3157; neighbours 2 Cr at 1.74–1.85 Å
O ×1 at 0.6400 0.5482 0.1905; neighbours 3 Cr at 1.76–2.11 Å
O ×1 at 0.6015 0.3380 0.4397; neighbours 3 Cr at 1.74–2.01 Å
O ×1 at 0.3758 0.9843 0.3158; neighbours 2 Cr at 1.74–1.85 Å
O ×1 at 0.3985 0.1696 0.0657; neighbours 3 Cr at 1.72–2.08 Å
O ×1 at 0.3873 0.4318 0.3190; neighbours 3 Cr at 1.90 Å
O ×1 at 0.1433 0.0506 0.1907; neighbours 3 Cr at 1.76–2.11 Å
O ×1 at 0.3801 0.2164 0.5622; neighbours 2 Cr at 1.66–1.98 Å
O ×1 at 0.1065 0.8295 0.4362; neighbours 3 Cr at 1.72–2.01 Å
O ×1 at 0.1309 0.3601 0.4392; neighbours 2 Cr at 1.62–2.05 Å
O ×1 at 0.1052 0.0740 0.6805; neighbours 3 Cr at 1.79–1.96 Å
O ×1 at 0.8450 0.6807 0.5622; neighbours 2 Cr at 1.66–1.98 Å
O ×1 at 0.8791 0.9376 0.3166; neighbours 3 Cr at 1.80–1.96 Å
O ×1 at 0.8695 0.1964 0.5674; neighbours 3 Cr at 1.78–1.97 Å
O ×1 at 0.5791 0.8080 0.4392; neighbours 2 Cr at 1.62–2.05 Å
O ×1 at 0.6061 0.5736 0.6814; neighbours 3 Cr at 1.80–1.97 Å
O ×1 at 0.9026 0.9411 0.8063; neighbours 2 Cr at 1.65–2.00 Å
O ×1 at 0.6299 0.0932 0.6878; neighbours 2 Cr at 1.67–1.97 Å
O ×1 at 0.6346 0.8019 0.9159; neighbours 2 Cr at 1.72–1.88 Å
O ×1 at 0.3706 0.4017 0.8060; neighbours 2 Cr at 1.65–1.97 Å
O ×1 at 0.3683 0.6951 0.5647; neighbours 3 Cr at 1.77–2.00 Å
O ×1 at 0.3886 0.9233 0.8141; neighbours 3 Cr at 1.79–1.96 Å
O ×1 at 0.0921 0.5548 0.6882; neighbours 2 Cr at 1.67–1.98 Å
O ×1 at 0.1294 0.3015 0.9326; neighbours 4 Cr at 1.87–2.05 Å
O ×1 at 0.1595 0.7924 0.9379; neighbours 3 Cr at 1.78–2.07 Å
O ×1 at 0.8932 0.4134 0.8138; neighbours 3 Cr at 1.76–2.05 Å
O ×1 at 0.6480 0.2865 0.9368; neighbours 3 Cr at 1.82–2.09 Å
Volume 32.6 Å³ per formula unit, formation energy −1.853 eV/atom

### SiO2
Space group P2_1/m (No. 11), 48 atoms in the conventional cell
Cell: a = 7.134 Å, b = 14.130 Å, c = 9.046 Å, β = 91.23 °
Si ×4 at 0.7196 0.8621 0.3429; neighbours 4 O at 1.60–1.62 Å
Si ×4 at 0.7117 0.1410 0.6560; neighbours 4 O at 1.60 Å
Si ×4 at 0.0071 0.8585 0.5956; neighbours 4 O at 1.59–1.62 Å
Si ×4 at 0.9939 0.9792 0.1724; neighbours 4 O at 1.59–1.61 Å
O ×4 at 0.8109 0.9164 0.2060; neighbours 2 Si at 1.61 Å
O ×4 at 0.8198 0.0770 0.7766; neighbours 2 Si at 1.60 Å
O ×4 at 0.5039 0.8912 0.3558; neighbours 2 Si at 1.60 Å
O ×4 at 0.8306 0.8917 0.4933; neighbours 2 Si at 1.62 Å
O ×4 at 0.8034 0.1290 0.4958; neighbours 2 Si at 1.61 Å
O ×2 at 0.7403 0.7500 0.3173; neighbours 2 Si at 1.61 Å
O ×2 at 0.7261 0.2500 0.7070; neighbours 2 Si at 1.61 Å
O ×4 at 0.0174 0.9217 0.7413; neighbours 2 Si at 1.59 Å
O ×2 at 0.9815 0.7500 0.6435; neighbours 2 Si at 1.61 Å
O ×2 at 0.0000 0.0000 0.0000; neighbours 2 Si at 1.59 Å
Volume 57.0 Å³ per formula unit, formation energy −3.150 eV/atom